Crystal structures of Li2MnFeP2O8 (calculated, from a machine-learned potential, ±9 kJ/mol)

a) Pm, 145.3 Å³ per formula unit, relative energy 0.5 kJ/mol; a = 10.320 Å, b = 6.012 Å, c = 14.048 Å, β = 90.0 °
   Li: 6 O at 2.06–2.20 Å
   Mn: 6 O at 2.10–2.26 Å
   Fe: 6 O at 2.06–2.24 Å
   P: 4 O at 1.52–1.56 Å
   O: 1 P at 1.52–1.56 Å, 1 to 2 Li at 2.06–2.20 Å, 0 to 2 Fe at 2.06–2.24 Å, 0 to 2 Mn at 2.10–2.26 Å

b) Pmn2_1, 145.2 Å³ per formula unit, relative energy 0.0 kJ/mol; a = 6.012 Å, b = 10.317 Å, c = 4.683 Å
   Li: 6 O at 2.07–2.19 Å
   Mn: 6 O at 2.11–2.25 Å
   Fe: 6 O at 2.06–2.24 Å
   P: 4 O at 1.52–1.55 Å
   O: 1 P at 1.52–1.55 Å, 1 to 2 Li at 2.07–2.19 Å, 0 to 2 Mn at 2.11–2.25 Å, 0 to 2 Fe at 2.06–2.24 Å

c) P2_1/m, 145.3 Å³ per formula unit, relative energy 0.1 kJ/mol; a = 4.683 Å, b = 6.011 Å, c = 10.322 Å, β = 90.1 °
   Li: 6 O at 2.07–2.20 Å
   Mn: 6 O at 2.11–2.26 Å
   Fe: 6 O at 2.06–2.23 Å
   P: 4 O at 1.52–1.55 Å
   O: 1 P at 1.52–1.55 Å, 1 to 2 Li at 2.07–2.20 Å, 0 to 1 Fe at 2.06–2.23 Å, 0 to 1 Mn at 2.11–2.26 Å

d) Pmc2_1, 145.2 Å³ per formula unit, relative energy 0.5 kJ/mol; a = 6.011 Å, b = 4.682 Å, c = 10.322 Å
   Li: 6 O at 2.07–2.18 Å
   Mn: 6 O at 2.11–2.26 Å
   Fe: 6 O at 2.06–2.23 Å
   P: 4 O at 1.52–1.55 Å
   O: 1 P at 1.52–1.55 Å, 1 to 2 Li at 2.07–2.18 Å, 0 to 1 Mn at 2.11–2.26 Å, 0 to 1 Fe at 2.06–2.23 Å

* * *

Crystal structures of Li2MnH4S2O10 (±7 meV/atom)

a) P2_1/c, 189.7 Å³ per formula unit, relative energy 0 meV/atom; a = 5.326 Å, b = 13.158 Å, c = 5.458 Å, β = 97.3 °
   Li: 5 O at 2.00–2.14 Å
   Mn: 6 O at 2.15–2.20 Å
   H: 1 O at 0.98 Å
   S: 4 O at 1.46–1.49 Å
   O: 0 to 1 S at 1.46–1.49 Å, 1 Li at 2.00–2.14 Å, 0 to 1 Mn at 2.15–2.20 Å, 0 to 2 H at 0.98 Å
b) P-1, 185.4 Å³ per formula unit, relative energy 13 meV/atom; a = 5.698 Å, b = 7.286 Å, c = 10.212 Å, α = 104.1 °, β = 97.9 °, γ = 111.3 °
   Li: 5 O at 1.95–2.44 Å
   Mn: 6 O at 2.09–2.25 Å
   H: 1 O at 0.98 Å
   S: 4 O at 1.44–1.51 Å
   O: 0 to 1 S at 1.44–1.51 Å, 0 to 1 Mn at 2.09–2.25 Å, 0 to 2 Li at 1.95–2.44 Å, 0 to 2 H at 0.98 Å

* * *

Crystal structures of Li2MnHPO5

A) P-1, 97.2 Å³ per formula unit, energy above the lowest 0 meV/atom; a = 5.324 Å, b = 5.516 Å, c = 7.578 Å, α = 108.1 °, β = 109.2 °, γ = 96.0 °
   Li: 4 to 6 O at 1.93–2.48 Å
   Mn: 6 O at 2.16–2.22 Å
   P: 4 O at 1.53–1.55 Å
   H: 1 O at 0.97 Å
   O: 0 to 1 P at 1.53–1.55 Å, 2 Li at 1.93–2.48 Å, 1 to 2 Mn at 2.16–2.22 Å, 0 to 1 H at 0.97 Å
B) P1, 97.4 Å³ per formula unit, energy above the lowest 6 meV/atom; a = 5.066 Å, b = 5.721 Å, c = 7.553 Å, α = 106.4 °, β = 108.5 °, γ = 95.8 °
   Li: 4 to 5 O at 1.89–2.34 Å
   Mn: 5 to 6 O at 2.07–2.34 Å
   P: 4 O at 1.51–1.56 Å
   H: 1 O at 0.97 Å
   O: 0 to 1 P at 1.51–1.56 Å, 0 to 3 Li at 1.89–2.34 Å, 0 to 2 Mn at 2.07–2.34 Å, 0 to 1 H at 0.97 Å
C) P2_1/c, 104.6 Å³ per formula unit, energy above the lowest 5 meV/atom; a = 7.811 Å, b = 10.428 Å, c = 5.314 Å, β = 104.9 °
   Li: 4 O at 1.89–2.11 Å
   Mn: 5 O at 2.04–2.37 Å
   P: 4 O at 1.53–1.56 Å
   H: 1 O at 0.97 Å
   O: 0 to 1 H at 0.97 Å, 0 to 3 Li at 1.89–2.11 Å, 0 to 2 Mn at 2.04–2.37 Å, 0 to 1 P at 1.53–1.56 Å

* * *

Crystal structures of Li2MnN2 (±0.8 kcal/mol)

1) P-3m1, 41.2 Å³ per formula unit, energy above the lowest 0.0 kcal/mol
   Li: 4 N at 1.92–2.29 Å
   Mn: 6 N at 2.04 Å
   N: 4 Li at 1.92–2.29 Å, 3 Mn at 2.04 Å
2) P-1, 53.7 Å³ per formula unit, energy above the lowest 11.7 kcal/mol
   Li: 4 N at 2.04–2.49 Å
   Li: 4 N at 2.03–2.16 Å
   Li: 4 N at 2.02–2.13 Å
   Mn: 4 N at 1.96–1.99 Å, 2 Mn at 2.55 Å
   Mn: 4 N at 1.69–1.89 Å, 2 Mn at 2.42–2.55 Å
   N: 1 Mn at 1.69 Å, 5 Li at 2.04–2.16 Å
   N: 2 Mn at 1.77–1.96 Å, 4 Li at 2.02–2.09 Å
   N: 3 Mn at 1.88–1.99 Å, 3 Li at 2.03–2.49 Å